# Crystal structures of V6Ga7 (computed, machine-learned potential, ±7 meV/atom)

1) Cm, 191.2 Å³ per formula unit, energy above the lowest 0 meV/atom; a = 9.201 Å, b = 12.844 Å, c = 7.851 Å, β = 124.5 °
   V: 4 to 10 V at 2.58–3.57 Å, 3 to 9 Ga at 2.55–3.25 Å
   Ga: 5 to 7 V at 2.55–3.25 Å, 4 to 6 Ga at 2.64–3.00 Å
2) Fmm2, 189.3 Å³ per formula unit, energy above the lowest 10 meV/atom; a = 12.852 Å, b = 12.920 Å, c = 9.121 Å
   V: 5 to 10 Ga at 2.57–2.93 Å, 3 to 8 V at 2.62–3.43 Å
   Ga: 6 to 8 V at 2.57–2.93 Å, 4 to 5 Ga at 2.63–2.85 Å

---

# Crystal structures of V3Ga (±3 kJ/mol)

1) Cmmm, 55.5 Å³ per formula unit, relative energy 36.8 kJ/mol; a = 3.217 Å, b = 4.096 Å, c = 8.428 Å
   V (0.000, 0.000, 0.250): 10 V at 2.60–3.22 Å, 4 Ga at 2.65–2.94 Å
   V (0.000, 0.500, 0.000): 14 V at 2.60–3.22 Å
   Ga (0.500, 0.000, 0.500): 4 Ga at 2.60 Å, 8 V at 2.65–2.94 Å
2) Pm-3n, 55.1 Å³ per formula unit, relative energy 0.0 kJ/mol; a = 4.794 Å
   V (0.500, 0.250, 0.000): 10 V at 2.40–2.94 Å, 4 Ga at 2.68 Å
   Ga (0.500, 0.500, 0.500): 12 V at 2.68 Å

---

# Crystal structures of Mg14VGa (±10 kJ/mol)

1) P-6m2, 342.2 Å³ per formula unit, relative energy 3.6 kJ/mol; a = 6.271 Å, c = 10.048 Å
   Mg: 10 to 12 Mg at 3.05–3.23 Å, 0 to 2 V at 3.06–3.14 Å, 0 to 2 Ga at 3.07–3.14 Å
   V: 12 Mg at 3.06–3.14 Å
   Ga: 12 Mg at 3.07–3.14 Å
2) Amm2, 341.8 Å³ per formula unit, relative energy 0.0 kJ/mol; a = 10.137 Å, b = 6.206 Å, c = 10.867 Å
   Mg: 8 to 12 Mg at 3.05–3.21 Å, 0 to 2 V at 3.00–3.17 Å, 0 to 2 Ga at 3.01–3.16 Å
   V: 10 Mg at 3.00–3.17 Å, 2 Ga at 3.10 Å
   Ga: 10 Mg at 3.01–3.16 Å, 2 V at 3.10 Å

---

# Relaxed crystal structures (±1.2 kcal/mol per atom)

V2FeGa
Space group Cmm2 (No. 35), 8 atoms in the conventional cell
Cell: a = 3.157 Å, b = 4.105 Å, c = 8.161 Å
V ×2; neighbours 10 V at 2.59–3.16 Å, 4 Ga at 2.64–2.95 Å
V ×2; neighbours 4 Fe at 2.54–2.86 Å, 10 V at 2.59–3.16 Å
Ga ×2; neighbours 4 Fe at 2.52–2.84 Å, 4 Ga at 2.59 Å, 4 V at 2.64–2.95 Å
Fe ×2; neighbours 4 Ga at 2.52–2.84 Å, 4 V at 2.54–2.86 Å, 6 Fe at 2.59–3.16 Å
Volume 52.9 Å³ per formula unit, formation energy -8 kcal/mol

MgEr2Al
Space group Fm-3m (No. 225), 16 atoms in the conventional cell
Cell: a = 7.226 Å
Er ×8; neighbours 4 Mg at 3.13 Å, 4 Al at 3.13 Å, 6 Er at 3.61 Å
Mg ×4; neighbours 8 Er at 3.13 Å
Al ×4; neighbours 8 Er at 3.13 Å
Volume 94.3 Å³ per formula unit, formation energy -28 kcal/mol

EuCuP
Space group P6_3/mmc (No. 194), 6 atoms in the conventional cell
Cell: a = 4.093 Å, c = 8.208 Å
Eu ×2; neighbours 6 Cu at 3.13 Å, 6 P at 3.13 Å, 8 Eu at 4.09 Å
Cu ×2; neighbours 3 P at 2.36 Å, 6 Eu at 3.13 Å
P ×2; neighbours 3 Cu at 2.36 Å, 6 Eu at 3.13 Å
Volume 59.5 Å³ per formula unit, formation energy -68 kcal/mol

---

# Crystal structures of Li2Ga3VO8 (±7 meV/atom)

A) P1, 179.9 Å³ per formula unit, relative energy 0 meV/atom
   Li: 4 O at 1.88–2.18 Å
   V: 4 O at 1.71–1.72 Å
   Ga: 4 O at 1.78–1.91 Å
   O: 0 to 1 V at 1.71–1.72 Å, 1 to 2 Ga at 1.78–1.91 Å, 1 Li at 1.88–2.18 Å
B) P1, 179.1 Å³ per formula unit, relative energy 2 meV/atom
   Li: 4 O at 1.88–2.19 Å
   V: 4 O at 1.71–1.73 Å
   Ga: 4 O at 1.77–1.93 Å
   O: 0 to 1 V at 1.71–1.73 Å, 1 to 2 Ga at 1.77–1.93 Å, 1 Li at 1.88–2.19 Å

---

# Crystal structures of Mg6VGa (±1.2 kcal/mol)

a) Amm2, 160.6 Å³ per formula unit, relative energy 0.9 kcal/mol
   Mg: 8 Mg at 2.99–3.06 Å, 2 Ga at 3.07–3.11 Å, 2 V at 3.07–3.10 Å
   Mg: 8 Mg at 2.94–3.17 Å, 2 V at 3.02 Å, 2 Ga at 3.05 Å
   Mg: 2 V at 3.00 Å, 10 Mg at 3.00–3.17 Å
   Mg: 10 Mg at 3.01–3.13 Å, 2 Ga at 3.02 Å
   V: 10 Mg at 3.00–3.10 Å, 2 Ga at 3.01 Å
   Ga: 2 V at 3.01 Å, 10 Mg at 3.02–3.11 Å
b) Amm2, 161.0 Å³ per formula unit, relative energy 0.0 kcal/mol
   Mg: 2 V at 3.02–3.16 Å, 8 Mg at 3.04–3.14 Å, 2 Ga at 3.06 Å
   Mg: 10 Mg at 3.01–3.10 Å, 2 V at 3.09 Å
   Mg: 2 Ga at 2.91–3.27 Å, 8 Mg at 2.99–3.18 Å, 2 V at 3.01 Å
   Mg: 10 Mg at 3.01–3.10 Å, 2 Ga at 3.09 Å
   V: 2 Ga at 2.90 Å, 10 Mg at 3.01–3.16 Å
   Ga: 2 V at 2.90 Å, 10 Mg at 2.91–3.27 Å